Crystal structures (computed, ±0.05 eV per atom)

Ag3InGa2Se6
Space group I-4 (No. 82), 48 atoms in the conventional cell
Cell: a = 6.001 Å, c = 33.563 Å
In ×4 at 0.5000 0.0000 0.5840; neighbours 4 Se at 2.57 Å
Ga ×4 at 0.0000 0.0000 0.6694; neighbours 4 Se at 2.40 Å
Ga ×2 at 0.5000 0.5000 0.5000; neighbours 4 Se at 2.41 Å
Ga ×2 at 0.5000 0.0000 0.2500; neighbours 4 Se at 2.41 Å
Ag ×4 at 0.5000 0.5000 0.6700; neighbours 4 Se at 2.63 Å
Ag ×2 at 0.0000 0.0000 0.5000; neighbours 4 Se at 2.64 Å
Ag ×2 at 0.0000 0.5000 0.2500; neighbours 4 Se at 2.63 Å
Ag ×4 at 0.0000 0.5000 0.5862; neighbours 4 Se at 2.61 Å
Se ×8 at 0.2403 0.2281 0.6293; neighbours 1 Ga at 2.40 Å, 1 In at 2.57 Å, 2 Ag at 2.61–2.64 Å
Se ×8 at 0.7347 0.7328 0.4595; neighbours 1 Ga at 2.41 Å, 1 In at 2.57 Å, 2 Ag at 2.63 Å
Se ×8 at 0.2489 0.2186 0.2901; neighbours 2 Ga at 2.41 Å, 2 Ag at 2.63 Å
Volume 302.1 Å³ per formula unit, formation energy -6.61 eV per formula unit

---

RbMg14SbO16
Space group P4mm (No. 99), 32 atoms in the conventional cell
Cell: a = 8.297 Å, c = 5.037 Å
Rb ×1 at 0.5000 0.5000 0.0853; neighbours 10 O at 2.42–3.46 Å
Mg ×2 at 0.5000 0.0000 0.0451; neighbours 5 O at 1.90–2.11 Å
Mg ×4 at 0.5000 0.7505 0.5495; neighbours 5 O at 1.97–2.15 Å
Mg ×4 at 0.0000 0.7428 0.5328; neighbours 5 O at 2.06–2.17 Å
Mg ×4 at 0.7439 0.7439 0.0244; neighbours 5 O at 2.09–2.16 Å
Sb ×1 at 0.0000 0.0000 0.0127; neighbours 5 O at 2.02–2.12 Å
O ×4 at 0.7803 0.5000 0.9382; neighbours 4 Mg at 1.90–2.09 Å, 1 Rb at 2.44 Å
O ×4 at 0.7476 0.0000 0.9459; neighbours 4 Mg at 2.08–2.16 Å, 1 Sb at 2.12 Å
O ×4 at 0.7514 0.7514 0.4430; neighbours 5 Mg at 2.11–2.15 Å, 1 Rb at 3.46 Å
O ×1 at 0.5000 0.5000 0.5655; neighbours 4 Mg at 2.08 Å, 2 Rb at 2.42–2.62 Å
O ×2 at 0.5000 0.0000 0.4496; neighbours 5 Mg at 2.04–2.13 Å
O ×1 at 0.0000 0.0000 0.6123; neighbours 1 Sb at 2.02 Å, 4 Mg at 2.17 Å
Volume 346.8 Å³ per formula unit, formation energy -85.39 eV per formula unit

---

Ca2Pd2Ge
Space group Fdd2 (No. 43), 40 atoms in the conventional cell
Cell: a = 9.909 Å, b = 15.402 Å, c = 5.547 Å
Ca ×16 at 0.6657 0.9534 0.3481; neighbours 6 Pd at 3.01–3.13 Å, 4 Ge at 3.25–3.55 Å, 7 Ca at 3.54–4.17 Å
Ge ×8 at 0.7500 0.7500 0.6094; neighbours 4 Pd at 2.48–2.51 Å, 8 Ca at 3.25–3.55 Å
Pd ×16 at 0.6614 0.8766 0.8466; neighbours 2 Ge at 2.48–2.51 Å, 2 Pd at 2.84 Å, 6 Ca at 3.01–3.13 Å
Volume 105.8 Å³ per formula unit, formation energy -3.88 eV per formula unit

---

MgCd2Bi2O6
Space group R-3 (No. 148), 33 atoms in the conventional cell
Cell: a = 5.577 Å, c = 18.879 Å
Mg ×3 at 0.6667 0.3333 0.3333; neighbours 6 O at 2.14 Å
Cd ×6 at 0.3333 0.6667 0.0363; neighbours 6 O at 2.19–2.53 Å
Bi ×6 at 0.0000 0.0000 0.2072; neighbours 3 O at 2.08 Å
O ×18 at 0.7106 0.0527 0.0631; neighbours 1 Bi at 2.08 Å, 1 Mg at 2.14 Å, 2 Cd at 2.19–2.53 Å
Volume 169.5 Å³ per formula unit, formation energy -16.40 eV per formula unit

---

NbPO5
Space group P4/n (No. 85), 14 atoms in the conventional cell, origin choice 2
Cell: a = 6.362 Å, c = 4.077 Å
Nb ×2 at 0.7500 0.7500 0.2169; neighbours 6 O at 1.75–2.33 Å
P ×2 at 0.7500 0.2500 0.5000; neighbours 4 O at 1.52 Å
O ×2 at 0.7500 0.7500 0.7878; neighbours 2 Nb at 1.75–2.33 Å
O ×8 at 0.2820 0.5564 0.7146; neighbours 1 P at 1.52 Å, 1 Nb at 1.98 Å
Volume 82.5 Å³ per formula unit, formation energy -19.10 eV per formula unit

---

PrLuO3
Space group Pnma (No. 62), 20 atoms in the conventional cell
Cell: a = 5.963 Å, b = 8.275 Å, c = 5.730 Å
Pr ×4 at 0.0544 0.7500 0.9838; neighbours 8 O at 2.32–3.00 Å
Lu ×4 at 0.5000 0.5000 0.0000; neighbours 6 O at 2.19–2.22 Å
O ×8 at 0.3064 0.9319 0.6908; neighbours 2 Lu at 2.19 Å, 3 Pr at 2.34–3.00 Å
O ×4 at 0.4398 0.7500 0.1285; neighbours 2 Lu at 2.22 Å, 2 Pr at 2.32–2.44 Å
Volume 70.7 Å³ per formula unit, formation energy -19.18 eV per formula unit

---

H6PNO4
Space group Cc (No. 9), 48 atoms in the conventional cell
Cell: a = 7.451 Å, b = 10.600 Å, c = 6.467 Å, β = 124.93 °
P ×4 at 0.6242 0.6200 0.4965; neighbours 4 O at 1.50–1.58 Å
H ×4 at 0.5661 0.8337 0.0772; neighbours 1 N at 1.02 Å
H ×4 at 0.5065 0.9567 0.8838; neighbours 1 N at 1.03 Å
H ×4 at 0.7635 0.9342 0.1381; neighbours 1 N at 1.03 Å
H ×4 at 0.6527 0.8351 0.8897; neighbours 1 N at 1.02 Å
H ×4 at 0.4677 0.8056 0.4228; neighbours 1 O at 1.01 Å
H ×4 at 0.0587 0.9074 0.6266; neighbours 1 O at 1.01 Å
N ×4 at 0.6225 0.8893 0.9971; neighbours 4 H at 1.02 Å
O ×4 at 0.3549 0.0926 0.7176; neighbours 1 P at 1.51 Å
O ×4 at 0.6182 0.3386 0.7585; neighbours 1 H at 1.01 Å, 1 P at 1.58 Å
O ×4 at 0.9670 0.0127 0.4265; neighbours 1 P at 1.50 Å
O ×4 at 0.5497 0.7428 0.5656; neighbours 1 H at 1.01 Å, 1 P at 1.58 Å
Volume 104.7 Å³ per formula unit, formation energy -15.86 eV per formula unit

---

Co3H
Space group I4mm (No. 107), 8 atoms in the conventional cell
Cell: a = 3.754 Å, c = 5.683 Å
Co ×4 at 0.5000 0.0000 0.8010; neighbours 2 H at 1.90 Å, 4 Co at 2.34–2.36 Å
Co ×2 at 0.0000 0.0000 0.5482; neighbours 1 H at 1.70 Å, 8 Co at 2.34–2.36 Å
H ×2 at 0.0000 0.0000 0.8470; neighbours 5 Co at 1.70–1.90 Å
Volume 40.1 Å³ per formula unit, formation energy 1.71 eV per formula unit